## Crystal structures (calculated, ±0.05 eV per atom)

### Ca4In2N
Space group I4_1/amd (No. 141), 28 atoms in the conventional cell, origin choice 2
Cell: a = 4.886 Å, c = 28.949 Å
Ca ×8 at 0.0000 0.7500 0.5434; neighbours 1 N at 2.36 Å, 6 In at 3.32–3.47 Å, 4 Ca at 3.38–3.41 Å
Ca ×8 at 0.0000 0.7500 0.3758; neighbours 2 N at 2.44 Å, 8 Ca at 3.38–3.46 Å, 4 In at 3.57–3.60 Å
In ×8 at 0.0000 0.2500 0.7844; neighbours 2 In at 3.15 Å, 10 Ca at 3.32–3.60 Å
N ×4 at 0.0000 0.7500 0.6250; neighbours 6 Ca at 2.36–2.44 Å
Volume 172.8 Å³ per formula unit, formation energy -4.84 eV per formula unit

### NiLa2TcO6
Space group Fm-3m (No. 225), 40 atoms in the conventional cell
Cell: a = 7.847 Å
La ×8 at 0.2500 0.7500 0.2500; neighbours 12 O at 2.77 Å
Tc ×4 at 0.0000 0.5000 0.5000; neighbours 6 O at 1.96 Å
Ni ×4 at 0.0000 0.0000 0.5000; neighbours 6 O at 1.96 Å
O ×24 at 0.0000 0.0000 0.2496; neighbours 1 Tc at 1.96 Å, 1 Ni at 1.96 Å, 4 La at 2.77 Å
Volume 120.8 Å³ per formula unit, formation energy -25.73 eV per formula unit

### Mg14HfTiO16
Space group Pmmm (No. 47), 32 atoms in the conventional cell
Cell: a = 4.256 Å, b = 8.478 Å, c = 8.513 Å
Hf ×1 at 0.0000 0.5000 0.0000; neighbours 6 O at 2.12–2.22 Å
Mg ×1 at 0.0000 0.0000 0.5000; neighbours 6 O at 2.02–2.13 Å
Mg ×1 at 0.0000 0.5000 0.5000; neighbours 6 O at 2.04–2.13 Å
Mg ×2 at 0.5000 0.7566 0.0000; neighbours 6 O at 2.06–2.18 Å
Mg ×2 at 0.5000 0.7511 0.5000; neighbours 6 O at 2.11–2.13 Å
Mg ×2 at 0.5000 0.0000 0.7485; neighbours 6 O at 2.12–2.14 Å
Mg ×2 at 0.5000 0.5000 0.7440; neighbours 6 O at 2.08–2.18 Å
Mg ×4 at 0.0000 0.7550 0.7443; neighbours 6 O at 2.08–2.18 Å
Ti ×1 at 0.0000 0.0000 0.0000; neighbours 6 O at 2.12–2.24 Å
O ×2 at 0.0000 0.0000 0.7375; neighbours 5 Mg at 2.02–2.13 Å, 1 Ti at 2.24 Å
O ×2 at 0.0000 0.5000 0.7395; neighbours 5 Mg at 2.04–2.16 Å, 1 Hf at 2.22 Å
O ×4 at 0.5000 0.7496 0.7505; neighbours 6 Mg at 2.12–2.13 Å
O ×1 at 0.5000 0.0000 0.0000; neighbours 4 Mg at 2.06–2.14 Å, 2 Ti at 2.13 Å
O ×1 at 0.5000 0.5000 0.0000; neighbours 2 Hf at 2.13 Å, 4 Mg at 2.18 Å
O ×1 at 0.5000 0.0000 0.5000; neighbours 6 Mg at 2.11–2.13 Å
O ×1 at 0.5000 0.5000 0.5000; neighbours 6 Mg at 2.08–2.13 Å
O ×2 at 0.0000 0.7498 0.0000; neighbours 1 Hf at 2.12 Å, 1 Ti at 2.12 Å, 4 Mg at 2.13–2.18 Å
O ×2 at 0.0000 0.7492 0.5000; neighbours 6 Mg at 2.08–2.13 Å
Volume 307.2 Å³ per formula unit, formation energy -93.04 eV per formula unit

---

## Crystal structure (±0.03 eV per atom)

Zn2Ti9O13
Space group C2/m (No. 12), 48 atoms in the conventional cell
Cell: a = 9.802 Å, b = 2.902 Å, c = 16.607 Å, β = 99.46 °
Ti ×2 at 0.0000 0.5000 0.5000; neighbours 6 O at 2.12–2.14 Å, 4 Ti at 2.84 Å
Ti ×4 at 0.6579 0.0000 0.0364; neighbours 6 O at 2.03–2.17 Å, 3 Ti at 2.75–2.82 Å
Ti ×4 at 0.7622 0.0000 0.4278; neighbours 6 O at 2.09–2.20 Å, 4 Ti at 2.84 Å
Ti ×4 at 0.9342 0.0000 0.1179; neighbours 6 O at 2.03–2.16 Å, 1 Ti at 2.82 Å
Ti ×4 at 0.9931 0.0000 0.3317; neighbours 6 O at 1.92–2.11 Å
Zn ×4 at 0.7158 0.5000 0.2283; neighbours 6 O at 2.10–2.24 Å
O ×2 at 0.0000 0.0000 0.0000; neighbours 6 Ti at 2.14–2.16 Å
O ×4 at 0.8702 0.0000 0.2288; neighbours 2 Ti at 1.92–2.04 Å, 2 Zn at 2.10 Å
O ×4 at 0.7905 0.5000 0.0860; neighbours 5 Ti at 2.03–2.17 Å
O ×4 at 0.5850 0.0000 0.1473; neighbours 3 Ti at 2.07 Å, 2 Zn at 2.23 Å
O ×4 at 0.1338 0.5000 0.3110; neighbours 3 Ti at 2.07–2.13 Å, 2 Zn at 2.24 Å
O ×4 at 0.8795 0.5000 0.3803; neighbours 5 Ti at 2.07–2.14 Å
O ×4 at 0.1171 0.0000 0.4482; neighbours 6 Ti at 2.10–2.20 Å
Volume 233.0 Å³ per formula unit, formation energy -63.48 eV per formula unit